Relaxed crystal structures (computed, ±5 kJ/mol per atom)

### Cr3N2
Space group Pbcn (No. 60), 20 atoms in the conventional cell
Cell: a = 7.440 Å, b = 4.823 Å, c = 5.162 Å
Cr ×8 at 0.3342 0.3845 0.6007; neighbours 4 N at 1.96–2.13 Å
Cr ×4 at 0.5000 0.9324 0.7500; neighbours 4 N at 1.93–2.03 Å
N ×8 at 0.6053 0.2524 0.5452; neighbours 6 Cr at 1.93–2.13 Å
Volume 46.3 Å³ per formula unit, formation energy -144 kJ/mol

---

### MoPCl8O
Space group Pnma (No. 62), 44 atoms in the conventional cell
Cell: a = 16.098 Å, b = 7.770 Å, c = 8.716 Å
Mo ×4 at 0.3541 0.7500 0.5886; neighbours 1 O at 2.18 Å, 5 Cl at 2.25–2.36 Å
P ×4 at 0.4263 0.7500 0.2167; neighbours 1 O at 1.48 Å, 3 Cl at 1.96 Å
Cl ×8 at 0.3637 0.4623 0.5546; neighbours 1 Mo at 2.26 Å
Cl ×4 at 0.2629 0.2500 0.9251; neighbours 1 Mo at 2.36 Å
Cl ×4 at 0.7275 0.2500 0.2025; neighbours 1 Mo at 2.25 Å
Cl ×4 at 0.0268 0.2500 0.2362; neighbours 1 Mo at 2.31 Å
Cl ×8 at 0.3681 0.5487 0.1334; neighbours 1 P at 1.96 Å
Cl ×4 at 0.0378 0.7500 0.3731; neighbours 1 P at 1.96 Å
O ×4 at 0.4329 0.7500 0.3856; neighbours 1 P at 1.48 Å, 1 Mo at 2.18 Å
Volume 272.5 Å³ per formula unit, formation energy -1133 kJ/mol

* * *

Relaxed crystal structures (±1.2 kcal/mol per atom)

### CaLa2SnO6
Space group R-3 (No. 148), 30 atoms in the conventional cell
Cell: a = 5.933 Å, c = 14.022 Å
Ca ×3 at 0.3333 0.6667 0.1667; neighbours 6 O at 2.28 Å
La ×6 at 0.3333 0.6667 0.4298; neighbours 9 O at 2.36–3.23 Å
Sn ×3 at 0.6667 0.3333 0.3333; neighbours 6 O at 2.05 Å
O ×18 at 0.6990 0.9532 0.0856; neighbours 1 Sn at 2.05 Å, 1 Ca at 2.28 Å, 3 La at 2.36–3.23 Å
Volume 142.5 Å³ per formula unit, formation energy -728 kcal/mol
Same arrangement of atoms: CaLa2SbO6, ZnLa2BiO6, MgLa2SbO6

### LiSn2P3O12
Space group P1 (No. 1), 72 atoms in the conventional cell
Cell: a = 8.282 Å, b = 9.372 Å, c = 13.681 Å, α = 99.67 °, β = 94.31 °, γ = 106.35 °
Li: neighbours 3 to 4 O at 1.76–2.38 Å
Sn: neighbours 4 to 6 O at 1.89–2.26 Å
P: neighbours 3 to 4 O at 1.47–1.67 Å, 0 to 1 P at 2.34 Å
O: neighbours 0 to 2 P at 1.47–1.67 Å, 0 to 2 Sn at 1.89–2.26 Å, 0 to 1 Li at 1.76–2.38 Å, 0 to 1 O at 1.48 Å
Volume 249.0 Å³ per formula unit, formation energy -869 kcal/mol

### Zr2TcCo
Space group Fm-3m (No. 225), 16 atoms in the conventional cell
Cell: a = 6.450 Å
Zr ×8 at 0.2500 0.2500 0.2500; neighbours 4 Tc at 2.79 Å, 4 Co at 2.79 Å, 6 Zr at 3.23 Å
Co ×4 at 0.5000 0.0000 0.0000; neighbours 8 Zr at 2.79 Å, 6 Tc at 3.23 Å
Tc ×4 at 0.5000 0.5000 0.0000; neighbours 8 Zr at 2.79 Å, 6 Co at 3.23 Å
Volume 67.1 Å³ per formula unit, formation energy -38 kcal/mol
Same arrangement of atoms: TaRh2Cu, CaRe2Si, TmPd2Bi, BeNbRu2

### Li9Co2O8
Space group C2 (No. 5), 38 atoms in the conventional cell
Cell: a = 8.922 Å, b = 8.826 Å, c = 4.657 Å, β = 91.10 °
Li ×2 at 0.5000 0.4306 0.0000; neighbours 4 O at 1.96–2.17 Å
Li ×4 at 0.7537 0.0064 0.0651; neighbours 4 O at 1.89–2.05 Å
Li ×4 at 0.7277 0.0017 0.5617; neighbours 4 O at 1.88–2.00 Å
Li ×2 at 0.5000 0.0452 0.0000; neighbours 4 O at 1.94–2.05 Å
Li ×4 at 0.7150 0.7533 0.5016; neighbours 4 O at 1.98 Å
Li ×2 at 0.5000 0.5291 0.5000; neighbours 4 O at 1.87–1.91 Å
Co ×2 at 0.5000 0.2440 0.5000; neighbours 4 O at 1.82–1.89 Å
Co ×2 at 0.5000 0.7490 0.0000; neighbours 4 O at 1.79–1.85 Å
O ×4 at 0.8832 0.1165 0.7862; neighbours 1 Co at 1.85 Å, 5 Li at 1.87–2.17 Å
O ×4 at 0.6306 0.1296 0.2958; neighbours 1 Co at 1.82 Å, 4 Li at 1.88–1.98 Å
O ×4 at 0.8685 0.8850 0.3220; neighbours 1 Co at 1.89 Å, 5 Li at 1.89–1.99 Å
O ×4 at 0.6179 0.8756 0.8066; neighbours 1 Co at 1.79 Å, 4 Li at 1.88–2.05 Å
Volume 183.3 Å³ per formula unit, formation energy -772 kcal/mol

### NaLi4H10N5
Space group P1 (No. 1), 80 atoms in the conventional cell
Cell: a = 6.582 Å, b = 9.649 Å, c = 11.116 Å, α = 83.43 °, β = 80.32 °, γ = 84.20 °
Na: neighbours 4 N at 2.43–2.47 Å
Li: neighbours 4 N at 2.02–2.31 Å
H: neighbours 1 N at 1.02 Å
N: neighbours 2 H at 1.02 Å, 3 to 4 Li at 2.02–2.31 Å, 0 to 1 Na at 2.43–2.47 Å
Volume 172.2 Å³ per formula unit, formation energy -234 kcal/mol

### BaCaBiSbO6
Space group F-43m (No. 216), 40 atoms in the conventional cell
Cell: a = 8.446 Å
Ba ×4 at 0.7500 0.7500 0.7500; neighbours 12 O at 2.99 Å
Ca ×4 at 0.2500 0.2500 0.2500; neighbours 12 O at 2.99 Å
Bi ×4 at 0.0000 0.0000 0.5000; neighbours 6 O at 2.26 Å
Sb ×4 at 0.0000 0.5000 0.5000; neighbours 6 O at 1.97 Å
O ×24 at 0.0000 0.7329 0.5000; neighbours 1 Sb at 1.97 Å, 1 Bi at 2.26 Å, 2 Ca at 2.99 Å, 2 Ba at 2.99 Å
Volume 150.6 Å³ per formula unit, formation energy -492 kcal/mol
Same arrangement of atoms: SrCoPrDyO6, NaPrZrNbO6, SrHfSnNbO6, NaPrDySbO6

### CoVN2
Space group P6_3/mmc (No. 194), 8 atoms in the conventional cell
Cell: a = 2.818 Å, c = 9.634 Å
V ×2 at 0.6667 0.3333 0.2500; neighbours 6 N at 2.05 Å, 6 V at 2.82 Å
Co ×2 at 0.0000 0.0000 0.0000; neighbours 6 N at 2.00 Å
N ×4 at 0.6667 0.3333 0.8787; neighbours 3 Co at 2.00 Å, 3 V at 2.05 Å
Volume 33.1 Å³ per formula unit, formation energy -29 kcal/mol
Same arrangement of atoms: LiNbO2

### SnSe
Space group Imm2 (No. 44), 4 atoms in the conventional cell
Cell: a = 4.194 Å, b = 5.961 Å, c = 4.255 Å
Sn ×2 at 0.0000 0.0000 0.9815; neighbours 6 Se at 2.88–3.10 Å
Se ×2 at 0.5000 0.0000 0.5176; neighbours 6 Sn at 2.88–3.10 Å
Volume 53.2 Å³ per formula unit, formation energy -21 kcal/mol